BaCa polymorphs (calculated, from a machine-learned potential, ±7 meV/atom)

A) P4/mmm, 105.2 Å³ per formula unit, energy above the lowest 3 meV/atom; a = 4.436 Å, c = 5.347 Å
   Ba (0.500, 0.500, 0.000): 8 Ca at 4.12 Å, 6 Ba at 4.44–5.35 Å
   Ca (0.000, 0.000, 0.500): 8 Ba at 4.12 Å

B) P4/mmm, 105.2 Å³ per formula unit, energy above the lowest 0 meV/atom; a = 4.732 Å, c = 4.699 Å
   Ba (0.500, 0.500, 0.000): 8 Ca at 4.09 Å, 6 Ba at 4.70–4.73 Å
   Ca (0.000, 0.000, 0.500): 8 Ba at 4.09 Å

* * *

Isostructural BaCaJF7, J = V, Cr, Mn, Fe, Co, Ni and Cu, P2_1/c (No. 14) (±0.7 kcal/mol per atom)

| compound | a (Å) | b (Å) | c (Å) | β (°) | volume per formula unit (Å³) | formation energy from the elements (kcal/mol) |
| --- | --- | --- | --- | --- | --- | --- |
| BaCaVF7 | 5.528 | 10.837 | 9.407 | 91.9 | 140.8 | -879 |
| BaCaCrF7 | 5.492 | 10.806 | 9.418 | 91.9 | 139.6 | -863 |
| BaCaMnF7 | 5.609 | 10.791 | 9.299 | 94.0 | 140.4 | -839 |
| BaCaFeF7 | 5.519 | 10.802 | 9.422 | 92.2 | 140.3 | -825 |
| BaCaCoF7 | 5.537 | 10.823 | 9.304 | 92.4 | 139.3 | -776 |
| BaCaNiF7 | 5.521 | 10.796 | 9.189 | 93.5 | 136.7 | -753 |
| BaCaCuF7 | 5.440 | 10.796 | 9.342 | 92.0 | 137.1 | -722 |

* * *

Isostructural Ba2CaCuZ2F14, Z = Cr, Fe, Co and Ni, C2/c (No. 15) (±3 kJ/mol per atom)

- Ba2CaCuCr2F14: a 13.703 Å, b 5.301 Å, c 14.662 Å, β 91.5 °, volume per formula unit 266.2 Å³, formation energy from the elements -6617 kJ/mol
- Ba2CaCuFe2F14: a 13.686 Å, b 5.336 Å, c 14.725 Å, β 91.5 °, volume per formula unit 268.8 Å³, formation energy from the elements -6287 kJ/mol
- Ba2CaCuCo2F14: a 13.532 Å, b 5.369 Å, c 14.689 Å, β 92.3 °, volume per formula unit 266.6 Å³, formation energy from the elements -5883 kJ/mol
- Ba2CaCuNi2F14: a 13.518 Å, b 5.285 Å, c 14.597 Å, β 93.7 °, volume per formula unit 260.2 Å³, formation energy from the elements -5710 kJ/mol